## Relaxed crystal structure (computed, ±0.03 eV/atom)

Li4FeW3O12
Space group P1 (No. 1), 20 atoms in the conventional cell
Cell: a = 4.940 Å, b = 4.989 Å, c = 8.751 Å, α = 89.74 °, β = 89.13 °, γ = 89.63 °
Li ×1 at 0.0063 0.0080 0.7045; neighbours 6 O at 2.06–2.20 Å
Li ×1 at 0.5000 0.0058 0.8458; neighbours 4 O at 1.87–2.26 Å
Li ×1 at 0.9455 0.3999 0.3951; neighbours 4 O at 1.84–2.09 Å
Li ×1 at 0.4943 0.5008 0.2004; neighbours 6 O at 1.91–2.46 Å
Fe ×1 at 0.9913 0.0096 0.0942; neighbours 6 O at 2.03–2.18 Å, 1 W at 2.80 Å
W ×1 at 0.5121 0.5085 0.6194; neighbours 6 O at 1.80–2.19 Å
W ×1 at 0.4903 0.9976 0.3886; neighbours 6 O at 1.77–2.24 Å
W ×1 at 0.0024 0.5021 0.9402; neighbours 6 O at 1.79–2.26 Å, 1 Fe at 2.80 Å
O ×1 at 0.2727 0.8558 0.2529; neighbours 1 W at 1.77 Å, 1 Fe at 2.12 Å, 1 Li at 2.12 Å
O ×1 at 0.7428 0.1544 0.2624; neighbours 1 W at 1.83 Å, 2 Li at 1.98–2.18 Å, 1 Fe at 2.03 Å
O ×1 at 0.3030 0.8219 0.5748; neighbours 2 W at 1.91–2.06 Å, 1 Li at 2.06 Å
O ×1 at 0.7231 0.2090 0.5687; neighbours 2 W at 1.87–2.24 Å, 2 Li at 2.09 Å
O ×1 at 0.1879 0.8146 0.8989; neighbours 1 W at 1.85 Å, 2 Li at 1.87–2.16 Å, 1 Fe at 2.18 Å
O ×1 at 0.8121 0.1955 0.8954; neighbours 1 W at 1.85 Å, 2 Li at 1.87–2.13 Å, 1 Fe at 2.17 Å
O ×1 at 0.7032 0.6860 0.4296; neighbours 2 Li at 1.88–2.46 Å, 2 W at 1.91–2.09 Å
O ×1 at 0.3002 0.3145 0.4330; neighbours 2 Li at 1.84–2.42 Å, 2 W at 1.87–2.19 Å
O ×1 at 0.7687 0.6565 0.0721; neighbours 1 W at 1.79 Å, 1 Li at 1.91 Å, 1 Fe at 2.09 Å
O ×1 at 0.2371 0.3431 0.0681; neighbours 1 W at 1.80 Å, 1 Li at 1.91 Å, 1 Fe at 2.08 Å
O ×1 at 0.7407 0.6628 0.7503; neighbours 2 W at 1.80–2.26 Å, 2 Li at 2.20–2.24 Å
O ×1 at 0.2661 0.3534 0.7467; neighbours 2 W at 1.81–2.25 Å, 2 Li at 2.19–2.26 Å
Volume 215.6 Å³ per formula unit, formation energy -2.237 eV/atom